Crystal structures (computed, machine-learned potential, ±0.03 eV per atom)

### AgInS2
Space group Pna2_1 (No. 33), 16 atoms in the conventional cell
Cell: a = 6.984 Å, b = 8.249 Å, c = 6.683 Å
In ×4 at 0.0764 0.1257 0.6148; neighbours 4 S at 2.45 Å
Ag ×4 at 0.9119 0.3766 0.1188; neighbours 4 S at 2.54–2.56 Å
S ×4 at 0.5707 0.3789 0.9824; neighbours 2 In at 2.45 Å, 2 Ag at 2.55 Å
S ×4 at 0.5899 0.8704 0.9990; neighbours 2 In at 2.45 Å, 2 Ag at 2.54–2.56 Å
Volume 96.3 Å³ per formula unit, formation energy -2.23 eV per formula unit

### Mg14NiFeO16
Space group P4/mmm (No. 123), 32 atoms in the conventional cell
Cell: a = 8.385 Å, c = 4.190 Å
Mg ×2 at 0.5000 0.0000 0.0000; neighbours 6 O at 2.06–2.09 Å
Mg ×4 at 0.5000 0.7515 0.5000; neighbours 6 O at 2.08–2.11 Å
Mg ×4 at 0.0000 0.7512 0.5000; neighbours 6 O at 2.09–2.11 Å
Mg ×4 at 0.7509 0.7509 0.0000; neighbours 6 O at 2.09–2.10 Å
Fe ×1 at 0.5000 0.5000 0.0000; neighbours 6 O at 2.09–2.13 Å
Ni ×1 at 0.0000 0.0000 0.0000; neighbours 6 O at 2.09 Å
O ×4 at 0.7544 0.5000 0.0000; neighbours 5 Mg at 2.06–2.10 Å, 1 Fe at 2.13 Å
O ×4 at 0.7497 0.0000 0.0000; neighbours 5 Mg at 2.09 Å, 1 Ni at 2.10 Å
O ×4 at 0.7499 0.7499 0.5000; neighbours 6 Mg at 2.09 Å
O ×1 at 0.5000 0.5000 0.5000; neighbours 2 Fe at 2.09 Å, 4 Mg at 2.11 Å
O ×2 at 0.5000 0.0000 0.5000; neighbours 6 Mg at 2.08–2.11 Å
O ×1 at 0.0000 0.0000 0.5000; neighbours 4 Mg at 2.09 Å, 2 Ni at 2.09 Å
Volume 294.6 Å³ per formula unit, formation energy -92.84 eV per formula unit

### Li2CoO3
Space group P2_1/c (No. 14), 24 atoms in the conventional cell
Cell: a = 2.802 Å, b = 8.634 Å, c = 7.910 Å, β = 90.34 °
Li ×4 at 0.7582 0.9158 0.1153; neighbours 6 O at 1.99–2.18 Å
Li ×4 at 0.2525 0.7408 0.3712; neighbours 6 O at 1.98–2.19 Å
Co ×4 at 0.7536 0.9166 0.6309; neighbours 6 O at 1.78–1.94 Å
O ×4 at 0.7444 0.9336 0.3859; neighbours 3 Co at 1.91–1.94 Å, 3 Li at 2.15–2.19 Å
O ×4 at 0.7460 0.9220 0.8558; neighbours 1 Co at 1.78 Å, 5 Li at 1.98–2.05 Å
O ×4 at 0.2409 0.7275 0.1208; neighbours 2 Co at 1.85–1.90 Å, 4 Li at 1.98–2.18 Å
Volume 47.8 Å³ per formula unit, formation energy -10.11 eV per formula unit

### TaSe2
Space group R3m (No. 160), 9 atoms in the conventional cell
Cell: a = 3.431 Å, c = 19.082 Å
Ta ×3 at 0.0000 0.0000 0.0000; neighbours 6 Se at 2.59 Å
Se ×3 at 0.0000 0.0000 0.2461; neighbours 3 Ta at 2.59 Å
Se ×3 at 0.3333 0.6667 0.0875; neighbours 3 Ta at 2.59 Å
Volume 64.8 Å³ per formula unit, formation energy -2.83 eV per formula unit

### Tl3FeCl5
Space group I4/mcm (No. 140), 36 atoms in the conventional cell
Cell: a = 8.183 Å, c = 14.817 Å
Tl ×4 at 0.0000 0.0000 0.2500; neighbours 8 Cl at 3.41 Å
Tl ×8 at 0.3427 0.8427 0.5000; neighbours 8 Cl at 3.09–3.43 Å
Fe ×4 at 0.0000 0.5000 0.2500; neighbours 4 Cl at 2.30 Å
Cl ×4 at 0.0000 0.0000 0.0000; neighbours 4 Tl at 3.09 Å
Cl ×16 at 0.3441 0.8441 0.1536; neighbours 1 Fe at 2.30 Å, 5 Tl at 3.14–3.43 Å
Volume 248.0 Å³ per formula unit, formation energy -9.93 eV per formula unit

### Lu2Mo4O15
Space group P2_1/c (No. 14), 42 atoms in the conventional cell
Cell: a = 6.700 Å, b = 9.475 Å, c = 10.409 Å, β = 105.30 °
Lu ×4 at 0.7872 0.5217 0.7241; neighbours 7 O at 2.21–2.31 Å
Mo ×4 at 0.0801 0.7437 0.5107; neighbours 4 O at 1.75–1.79 Å
Mo ×4 at 0.6193 0.9023 0.6576; neighbours 5 O at 1.74–2.44 Å
O ×4 at 0.6104 0.7189 0.6469; neighbours 1 Mo at 1.74 Å, 1 Lu at 2.24 Å
O ×4 at 0.9761 0.6241 0.6034; neighbours 1 Mo at 1.75 Å, 1 Lu at 2.23 Å
O ×4 at 0.7781 0.3462 0.5834; neighbours 1 Mo at 1.75 Å, 1 Lu at 2.21 Å
O ×2 at 0.5000 0.0000 0.5000; neighbours 2 Mo at 1.87 Å
O ×4 at 0.8775 0.6652 0.8995; neighbours 1 Mo at 1.76 Å, 1 Lu at 2.23 Å
O ×4 at 0.5544 0.9700 0.7976; neighbours 1 Mo at 1.75 Å, 1 Lu at 2.29 Å
O ×4 at 0.8810 0.9416 0.6836; neighbours 1 Mo at 1.74 Å, 1 Lu at 2.31 Å
O ×4 at 0.2479 0.8656 0.6189; neighbours 2 Mo at 1.79–2.44 Å, 1 Lu at 2.26 Å
Volume 318.7 Å³ per formula unit, formation energy -52.40 eV per formula unit